Relaxed crystal structures (calculated, machine-learned potential, ±0.05 eV/atom)

BaHPO4
Space group Cm (No. 8), 112 atoms in the conventional cell
Cell: a = 13.889 Å, b = 22.532 Å, c = 4.705 Å, β = 90.85 °
Ba ×4 at 0.0536 0.3809 0.8859; neighbours 10 O at 2.61–3.03 Å
Ba ×4 at 0.0525 0.1271 0.0816; neighbours 10 O at 2.69–3.09 Å
Ba ×2 at 0.8424 0.5000 0.3799; neighbours 10 O at 2.73–3.13 Å
Ba ×2 at 0.3510 0.5000 0.6116; neighbours 10 O at 2.79–3.30 Å
Ba ×4 at 0.8124 0.2398 0.5695; neighbours 11 O at 2.71–3.33 Å
P ×4 at 0.0755 0.2476 0.5060; neighbours 4 O at 1.51–1.64 Å
P ×4 at 0.8108 0.3741 0.9749; neighbours 4 O at 1.52–1.60 Å
P ×4 at 0.3076 0.6223 0.0367; neighbours 4 O at 1.52–1.60 Å
P ×2 at 0.0852 0.5000 0.4575; neighbours 4 O at 1.52–1.59 Å
P ×2 at 0.5870 0.5000 0.5238; neighbours 4 O at 1.52–1.60 Å
H ×2 at 0.1692 0.5000 0.0765; neighbours 1 O at 0.99 Å
H ×2 at 0.6671 0.5000 0.9184; neighbours 1 O at 0.99 Å
H ×4 at 0.7387 0.3704 0.5528; neighbours 1 O at 1.00 Å
H ×4 at 0.2289 0.6202 0.4335; neighbours 1 O at 0.99 Å
H ×4 at 0.9611 0.2953 0.2296; neighbours 1 O at 0.98 Å
O ×4 at 0.7266 0.3576 0.7531; neighbours 1 H at 1.00 Å, 1 P at 1.60 Å, 2 Ba at 2.91–3.04 Å
O ×4 at 0.2142 0.6275 0.2294; neighbours 1 H at 0.99 Å, 1 P at 1.60 Å, 2 Ba at 2.74–3.28 Å
O ×4 at 0.1429 0.2239 0.2849; neighbours 1 P at 1.51 Å, 2 Ba at 2.69–2.81 Å
O ×4 at 0.1299 0.2799 0.7392; neighbours 1 P at 1.51 Å, 2 Ba at 2.61–2.71 Å
O ×4 at 0.7594 0.3908 0.2457; neighbours 1 P at 1.52 Å, 2 Ba at 2.79–2.99 Å
O ×4 at 0.2650 0.6133 0.7397; neighbours 1 P at 1.52 Å, 3 Ba at 2.89–3.04 Å
O ×4 at 0.0100 0.3024 0.3784; neighbours 1 H at 0.98 Å, 1 P at 1.64 Å, 3 Ba at 2.98–3.23 Å
O ×4 at 0.0039 0.2006 0.5993; neighbours 1 P at 1.52 Å, 3 Ba at 2.80–3.03 Å
O ×2 at 0.1824 0.5000 0.2830; neighbours 1 H at 0.99 Å, 1 P at 1.59 Å, 1 Ba at 2.79 Å
O ×2 at 0.6834 0.5000 0.7137; neighbours 1 H at 0.99 Å, 1 P at 1.60 Å, 1 Ba at 2.73 Å
O ×4 at 0.0278 0.4444 0.3855; neighbours 1 P at 1.52 Å, 3 Ba at 2.77–2.86 Å
O ×4 at 0.0301 0.0558 0.5931; neighbours 1 P at 1.52 Å, 3 Ba at 2.79–2.91 Å
O ×4 at 0.8687 0.4263 0.8635; neighbours 1 P at 1.52 Å, 3 Ba at 2.76–2.97 Å
O ×4 at 0.3684 0.5694 0.1251; neighbours 1 P at 1.52 Å, 3 Ba at 2.79–2.89 Å
O ×2 at 0.1203 0.5000 0.7654; neighbours 1 P at 1.52 Å, 3 Ba at 2.90–3.30 Å
O ×2 at 0.6228 0.5000 0.2212; neighbours 1 P at 1.52 Å, 3 Ba at 3.09–3.13 Å
O ×4 at 0.8730 0.3182 0.9994; neighbours 1 P at 1.53 Å, 3 Ba at 2.81–3.33 Å
O ×4 at 0.8621 0.1803 0.0677; neighbours 1 P at 1.52 Å, 3 Ba at 2.78–2.90 Å
Volume 92.0 Å³ per formula unit, formation energy −2.698 eV/atom

---

Ba2H6P4O13
Space group P2_1/c (No. 14), 100 atoms in the conventional cell
Cell: a = 11.483 Å, b = 8.712 Å, c = 17.564 Å, β = 125.27 °
Ba ×4 at 0.1999 0.0190 0.9809; neighbours 9 O at 2.71–3.02 Å
Ba ×4 at 0.2479 0.4905 0.9746; neighbours 10 O at 2.63–3.20 Å
P ×4 at 0.5344 0.5801 0.2314; neighbours 1 H at 1.39 Å, 3 O at 1.48–1.68 Å
P ×4 at 0.0650 0.7723 0.7395; neighbours 1 H at 1.39 Å, 3 O at 1.49–1.54 Å
P ×4 at 0.4575 0.2297 0.9379; neighbours 1 H at 1.39 Å, 3 O at 1.49–1.67 Å
P ×4 at 0.9154 0.6922 0.9084; neighbours 1 H at 1.39 Å, 3 O at 1.49–1.56 Å
H ×4 at 0.0947 0.8273 0.0801; neighbours 1 O at 0.97 Å
H ×4 at 0.1967 0.9536 0.1466; neighbours 1 O at 0.97 Å
H ×4 at 0.5201 0.7369 0.2402; neighbours 1 P at 1.39 Å
H ×4 at 0.1638 0.7977 0.7193; neighbours 1 P at 1.39 Å
H ×4 at 0.3755 0.1497 0.8539; neighbours 1 P at 1.39 Å
H ×4 at 0.8471 0.7679 0.8233; neighbours 1 P at 1.39 Å
O ×4 at 0.0964 0.9322 0.0987; neighbours 2 H at 0.97 Å, 2 Ba at 2.87–3.02 Å
O ×4 at 0.6281 0.5083 0.3253; neighbours 1 P at 1.49 Å, 1 Ba at 2.78 Å
O ×4 at 0.6463 0.5774 0.1993; neighbours 1 O at 1.46 Å, 1 P at 1.68 Å
O ×4 at 0.3955 0.5131 0.1568; neighbours 1 P at 1.48 Å, 1 Ba at 2.63 Å
O ×4 at 0.0887 0.8949 0.8103; neighbours 1 P at 1.54 Å, 1 Ba at 2.71 Å
O ×4 at 0.1177 0.6379 0.8084; neighbours 1 P at 1.54 Å, 1 Ba at 2.71 Å
O ×4 at 0.9185 0.7610 0.6516; neighbours 1 P at 1.49 Å, 2 Ba at 2.77–2.84 Å
O ×4 at 0.4227 0.4117 0.9011; neighbours 1 O at 1.46 Å, 1 P at 1.67 Å, 2 Ba at 3.03–3.20 Å
O ×4 at 0.3991 0.2151 0.9945; neighbours 1 P at 1.49 Å, 2 Ba at 2.75–2.86 Å
O ×4 at 0.6129 0.2073 0.9832; neighbours 1 P at 1.49 Å, 2 Ba at 2.71–2.94 Å
O ×4 at 0.8396 0.7202 0.9527; neighbours 1 P at 1.49 Å, 2 Ba at 2.71–2.74 Å
O ×4 at 0.9351 0.5208 0.8923; neighbours 1 P at 1.56 Å, 1 Ba at 3.01 Å
O ×4 at 0.0751 0.7279 0.9671; neighbours 1 P at 1.53 Å, 2 Ba at 2.82–2.85 Å
Volume 358.6 Å³ per formula unit, formation energy −1.735 eV/atom

---

Ba3V2H6P6O24
Space group C2/c (No. 15), 164 atoms in the conventional cell
Cell: a = 16.212 Å, b = 9.377 Å, c = 13.426 Å, β = 113.68 °
Ba ×8 at 0.7952 0.4545 0.2502; neighbours 12 O at 2.75–3.11 Å
Ba ×4 at 0.5000 0.6576 0.7500; neighbours 12 O at 2.75–3.09 Å
V ×4 at 0.0000 0.7494 0.7500; neighbours 6 O at 1.98 Å
V ×4 at 0.7500 0.2500 0.5000; neighbours 6 O at 2.01–2.04 Å
P ×8 at 0.9269 0.4695 0.6000; neighbours 4 O at 1.52–1.58 Å
P ×8 at 0.1011 0.8554 0.5990; neighbours 4 O at 1.51–1.58 Å
P ×8 at 0.6785 0.4244 0.8996; neighbours 4 O at 1.51–1.58 Å
H ×8 at 0.7144 0.2901 0.0490; neighbours 1 O at 0.99 Å
H ×8 at 0.9380 0.4415 0.9509; neighbours 1 O at 0.99 Å
H ×8 at 0.4768 0.5974 0.9511; neighbours 1 O at 0.99 Å
O ×8 at 0.3587 0.8586 0.6031; neighbours 1 P at 1.53 Å, 1 V at 2.02 Å, 2 Ba at 3.01–3.11 Å
O ×8 at 0.9150 0.6033 0.6576; neighbours 1 P at 1.53 Å, 1 V at 1.99 Å, 1 Ba at 2.75 Å
O ×8 at 0.9312 0.7416 0.8437; neighbours 1 P at 1.52 Å, 1 V at 1.99 Å, 1 Ba at 2.76 Å
O ×8 at 0.1922 0.8065 0.6014; neighbours 1 P at 1.54 Å, 1 V at 2.01 Å, 2 Ba at 3.02–3.11 Å
O ×8 at 0.7318 0.3330 0.8537; neighbours 1 P at 1.51 Å, 2 Ba at 2.85–2.99 Å
O ×8 at 0.7076 0.3904 0.0244; neighbours 1 H at 0.99 Å, 1 P at 1.58 Å, 1 Ba at 2.85 Å
O ×8 at 0.0768 0.9031 0.8428; neighbours 1 P at 1.53 Å, 1 V at 1.98 Å, 1 Ba at 2.75 Å
O ×8 at 0.8962 0.4935 0.9750; neighbours 1 H at 0.99 Å, 1 P at 1.58 Å, 1 Ba at 2.84 Å
O ×8 at 0.6058 0.4969 0.1460; neighbours 1 P at 1.51 Å, 2 Ba at 2.85–2.99 Å
O ×8 at 0.6978 0.5834 0.8956; neighbours 1 P at 1.53 Å, 1 V at 2.04 Å, 2 Ba at 2.98–3.09 Å
O ×8 at 0.9775 0.5886 0.3543; neighbours 1 P at 1.52 Å, 2 Ba at 2.86–2.99 Å
O ×8 at 0.4640 0.6460 0.5253; neighbours 1 H at 0.99 Å, 1 P at 1.58 Å, 1 Ba at 2.84 Å
Volume 467.3 Å³ per formula unit, formation energy −2.513 eV/atom

---

BaVH4P2O10
Space group P2_1/c (No. 14), 72 atoms in the conventional cell
Cell: a = 10.861 Å, b = 6.387 Å, c = 13.886 Å, β = 127.34 °
Ba ×4 at 0.2914 0.6435 0.4457; neighbours 11 O at 2.73–3.26 Å
V ×4 at 0.6850 0.4843 0.8182; neighbours 6 O at 1.61–2.25 Å
P ×4 at 0.6590 0.9984 0.7630; neighbours 4 O at 1.53–1.55 Å
P ×4 at 0.0357 0.3801 0.8832; neighbours 4 O at 1.50–1.57 Å
H ×4 at 0.5705 0.6698 0.9513; neighbours 1 O at 0.98 Å
H ×4 at 0.6416 0.6478 0.0868; neighbours 1 O at 0.98 Å
H ×4 at 0.8641 0.8421 0.9746; neighbours 1 O at 1.00 Å
H ×4 at 0.1177 0.4143 0.7717; neighbours 1 O at 1.01 Å
O ×4 at 0.5891 0.7483 0.0196; neighbours 2 H at 0.98 Å, 2 Ba at 2.74–2.82 Å
O ×4 at 0.7344 0.0280 0.7001; neighbours 1 P at 1.53 Å, 1 Ba at 2.81 Å
O ×4 at 0.9393 0.8482 0.0652; neighbours 1 H at 1.00 Å, 1 P at 1.57 Å, 1 Ba at 3.07 Å
O ×4 at 0.0310 0.3490 0.7686; neighbours 1 H at 1.01 Å, 1 P at 1.57 Å, 1 Ba at 2.91 Å
O ×4 at 0.8298 0.4861 0.0216; neighbours 1 P at 1.51 Å, 1 V at 2.25 Å, 1 Ba at 2.73 Å
O ×4 at 0.6997 0.1782 0.8512; neighbours 1 P at 1.54 Å, 1 V at 1.99 Å, 1 Ba at 2.77 Å
O ×4 at 0.5177 0.4885 0.8384; neighbours 1 P at 1.55 Å, 1 V at 2.00 Å, 1 Ba at 3.26 Å
O ×4 at 0.8791 0.4648 0.8340; neighbours 1 P at 1.50 Å, 1 V at 1.99 Å, 1 Ba at 3.20 Å
O ×4 at 0.7160 0.7984 0.8409; neighbours 1 P at 1.54 Å, 1 V at 2.03 Å
O ×4 at 0.5719 0.4879 0.6727; neighbours 1 V at 1.61 Å, 2 Ba at 2.93 Å
Volume 191.5 Å³ per formula unit, formation energy −2.277 eV/atom

---

Ba2V3HP6O22
Space group P1 (No. 1), 34 atoms in the conventional cell
Cell: a = 4.817 Å, b = 7.884 Å, c = 11.288 Å, α = 88.60 °, β = 89.50 °, γ = 87.28 °
Ba ×1 at 0.7311 0.0031 0.1779; neighbours 10 O at 2.68–3.56 Å
Ba ×1 at 0.2675 0.9915 0.8237; neighbours 10 O at 2.69–3.54 Å
V ×1 at 0.9985 0.0010 0.5007; neighbours 6 O at 1.95–2.07 Å
V ×1 at 0.7142 0.4956 0.2024; neighbours 6 O at 1.92–2.08 Å
V ×1 at 0.2804 0.5066 0.7964; neighbours 6 O at 1.91–2.07 Å
P ×1 at 0.1842 0.7034 0.0520; neighbours 4 O at 1.53–1.55 Å
P ×1 at 0.8256 0.2924 0.9501; neighbours 4 O at 1.52–1.59 Å
P ×1 at 0.2321 0.3033 0.3426; neighbours 4 O at 1.50–1.60 Å
P ×1 at 0.7636 0.6975 0.6574; neighbours 4 O at 1.50–1.59 Å
P ×1 at 0.5220 0.7584 0.4255; neighbours 4 O at 1.49–1.59 Å
P ×1 at 0.4739 0.2440 0.5750; neighbours 4 O at 1.50–1.59 Å
H ×1 at 0.5192 0.4938 0.9895; neighbours 1 O at 1.06 Å
O ×1 at 0.9177 0.6810 0.1247; neighbours 1 P at 1.53 Å, 1 V at 1.98 Å, 1 Ba at 2.73 Å
O ×1 at 0.0882 0.3185 0.8768; neighbours 1 P at 1.52 Å, 1 V at 1.98 Å, 1 Ba at 2.76 Å
O ×1 at 0.4085 0.5658 0.0890; neighbours 1 P at 1.55 Å, 1 V at 2.01 Å
O ×1 at 0.5996 0.4360 0.9119; neighbours 1 H at 1.06 Å, 1 P at 1.59 Å, 1 V at 2.07 Å
O ×1 at 0.2711 0.8850 0.0693; neighbours 1 P at 1.53 Å, 3 Ba at 2.75–2.98 Å
O ×1 at 0.7302 0.1153 0.9281; neighbours 1 P at 1.52 Å, 3 Ba at 2.76–2.97 Å
O ×1 at 0.1350 0.6789 0.9189; neighbours 1 P at 1.54 Å, 1 V at 2.06 Å, 1 Ba at 2.76 Å
O ×1 at 0.8661 0.3176 0.0821; neighbours 1 P at 1.52 Å, 1 V at 2.08 Å, 1 Ba at 2.78 Å
O ×1 at 0.1311 0.1228 0.3476; neighbours 1 P at 1.52 Å, 1 V at 2.07 Å, 2 Ba at 2.93–3.56 Å
O ×1 at 0.8659 0.8774 0.6538; neighbours 1 P at 1.52 Å, 1 V at 2.07 Å, 2 Ba at 2.92–3.54 Å
O ×1 at 0.0126 0.4368 0.3096; neighbours 1 P at 1.50 Å, 1 V at 1.92 Å
O ×1 at 0.9811 0.5627 0.6905; neighbours 1 P at 1.50 Å, 1 V at 1.91 Å
O ×1 at 0.6727 0.6476 0.5282; neighbours 2 P at 1.59 Å
O ×1 at 0.3235 0.3538 0.4721; neighbours 2 P at 1.59 Å
O ×1 at 0.4894 0.3054 0.2626; neighbours 1 P at 1.53 Å, 1 V at 1.99 Å, 1 Ba at 2.79 Å
O ×1 at 0.5058 0.6955 0.7374; neighbours 1 P at 1.53 Å, 1 V at 1.98 Å, 1 Ba at 2.75 Å
O ×1 at 0.6891 0.9182 0.4089; neighbours 1 P at 1.53 Å, 1 V at 1.97 Å, 1 Ba at 2.68 Å
O ×1 at 0.3065 0.0847 0.5933; neighbours 1 P at 1.53 Å, 1 V at 1.97 Å, 1 Ba at 2.69 Å
O ×1 at 0.2276 0.7979 0.4652; neighbours 1 P at 1.50 Å, 1 V at 1.95 Å
O ×1 at 0.7688 0.2039 0.5366; neighbours 1 P at 1.50 Å, 1 V at 1.95 Å
O ×1 at 0.5368 0.6612 0.3136; neighbours 1 P at 1.49 Å, 1 V at 1.99 Å, 1 Ba at 3.24 Å
O ×1 at 0.4604 0.3433 0.6865; neighbours 1 P at 1.50 Å, 1 V at 1.98 Å, 1 Ba at 3.31 Å
Volume 428.1 Å³ per formula unit, formation energy −2.727 eV/atom

---

Ba2PtH8O8
Space group Pbca (No. 61), 76 atoms in the conventional cell
Cell: a = 8.570 Å, b = 8.654 Å, c = 10.294 Å
Ba ×8 at 0.2851 0.2799 0.2258; neighbours 11 O at 2.70–3.63 Å
H ×8 at 0.0314 0.5205 0.4091; neighbours 1 O at 0.96 Å
H ×8 at 0.0103 0.0189 0.2618; neighbours 1 O at 0.98 Å
H ×8 at 0.2151 0.0430 0.9909; neighbours 1 O at 0.98 Å
H ×8 at 0.5281 0.2164 0.5049; neighbours 1 O at 0.98 Å
Pt ×4 at 0.0000 0.0000 0.5000; neighbours 6 O at 2.00 Å
O ×8 at 0.0669 0.4257 0.3699; neighbours 1 H at 0.96 Å, 3 Ba at 2.70–3.63 Å
O ×8 at 0.0735 0.0746 0.3265; neighbours 1 H at 0.98 Å, 1 Pt at 2.00 Å, 3 Ba at 2.74–3.09 Å
O ×8 at 0.2820 0.0250 0.0666; neighbours 1 H at 0.98 Å, 1 Pt at 2.00 Å, 2 Ba at 2.74 Å
O ×8 at 0.5005 0.2823 0.4306; neighbours 1 H at 0.98 Å, 1 Pt at 2.01 Å, 3 Ba at 2.80–3.60 Å
Volume 190.9 Å³ per formula unit, formation energy −1.559 eV/atom

---

Ba2Ru3HO10
Space group P2_12_12_1 (No. 19), 64 atoms in the conventional cell
Cell: a = 7.040 Å, b = 9.815 Å, c = 12.141 Å
Ba ×4 at 0.2236 0.1671 0.1057; neighbours 11 O at 2.69–3.53 Å
Ba ×4 at 0.2787 0.3709 0.3876; neighbours 11 O at 2.69–3.61 Å
H ×4 at 0.6299 0.6241 0.9757; neighbours 1 O at 0.97 Å
Ru ×4 at 0.5641 0.9871 0.8500; neighbours 6 O at 1.80–2.08 Å
Ru ×4 at 0.9279 0.4929 0.6601; neighbours 6 O at 1.91–2.01 Å
Ru ×4 at 0.2541 0.2401 0.7469; neighbours 6 O at 1.89–1.99 Å
O ×4 at 0.4956 0.1471 0.7669; neighbours 2 Ru at 1.93–1.94 Å, 2 Ba at 2.74–2.88 Å
O ×4 at 0.6645 0.8081 0.8966; neighbours 2 Ru at 1.95–1.98 Å, 2 Ba at 2.72–3.58 Å
O ×4 at 0.8172 0.5970 0.1589; neighbours 2 Ru at 1.93 Å, 2 Ba at 2.83–2.95 Å
O ×4 at 0.1301 0.5999 0.3015; neighbours 2 Ru at 1.89–2.08 Å, 2 Ba at 2.69–2.81 Å
O ×4 at 0.5293 0.0589 0.9853; neighbours 1 Ru at 1.80 Å, 3 Ba at 2.76–3.21 Å
O ×4 at 0.3669 0.9312 0.1950; neighbours 2 Ru at 1.96–1.99 Å, 2 Ba at 2.75 Å
O ×4 at 0.1697 0.1690 0.8864; neighbours 2 Ru at 1.93–1.94 Å, 2 Ba at 2.69–3.53 Å
O ×4 at 0.3214 0.4337 0.1586; neighbours 2 Ru at 1.91–1.97 Å, 2 Ba at 2.78–2.86 Å
O ×4 at 0.9942 0.8244 0.7755; neighbours 2 Ru at 1.91–1.95 Å, 2 Ba at 2.84–2.86 Å
O ×4 at 0.9599 0.4439 0.5008; neighbours 1 H at 0.97 Å, 1 Ru at 2.01 Å, 3 Ba at 2.73–3.61 Å
Volume 209.7 Å³ per formula unit, formation energy −1.598 eV/atom

---

BaH2S5O6
Space group P-1 (No. 2), 56 atoms in the conventional cell
Cell: a = 4.824 Å, b = 10.227 Å, c = 21.531 Å, α = 87.39 °, β = 89.98 °, γ = 90.00 °
Ba ×2 at 0.8073 0.7444 0.5570; neighbours 8 O at 2.64–3.02 Å, 1 H at 2.94 Å
Ba ×2 at 0.6945 0.2447 0.0570; neighbours 8 O at 2.64–3.02 Å, 1 H at 2.94 Å
H ×2 at 0.6858 0.7450 0.0501; neighbours 1 Ba at 2.94 Å
H ×2 at 0.8175 0.2447 0.5509; neighbours 1 Ba at 2.94 Å
H ×2 at 0.7250 0.6986 0.7008
H ×2 at 0.2877 0.2284 0.3011
S ×2 at 0.7488 0.9265 0.3250; neighbours 2 S at 2.04–2.10 Å
S ×2 at 0.7526 0.1061 0.8255; neighbours 2 S at 2.04–2.10 Å
S ×2 at 0.2540 0.3939 0.6746; neighbours 2 S at 2.04–2.10 Å
S ×2 at 0.2499 0.5737 0.1750; neighbours 2 S at 2.04–2.10 Å
S ×2 at 0.0014 0.7322 0.1875; neighbours 2 S at 2.04 Å
S ×2 at 0.4991 0.2319 0.6876; neighbours 2 S at 2.04 Å
S ×2 at 0.5995 0.9911 0.4102; neighbours 3 O at 1.44–1.47 Å, 1 S at 2.10 Å
S ×2 at 0.9020 0.0262 0.9106; neighbours 3 O at 1.44–1.47 Å, 1 S at 2.10 Å
S ×2 at 0.4038 0.4738 0.5894; neighbours 3 O at 1.44–1.47 Å, 1 S at 2.10 Å
S ×2 at 0.1013 0.5089 0.0899; neighbours 3 O at 1.44–1.47 Å, 1 S at 2.10 Å
O ×2 at 0.6871 0.8990 0.4589; neighbours 1 S at 1.44 Å, 1 Ba at 2.64 Å
O ×2 at 0.8136 0.1093 0.9591; neighbours 1 S at 1.44 Å, 1 Ba at 2.64 Å
O ×2 at 0.3163 0.3903 0.5410; neighbours 1 S at 1.44 Å, 1 Ba at 2.64 Å
O ×2 at 0.1899 0.6007 0.0411; neighbours 1 S at 1.44 Å, 1 Ba at 2.64 Å
O ×2 at 0.7268 0.3965 0.4134; neighbours 1 S at 1.47 Å, 2 Ba at 2.73–3.01 Å
O ×2 at 0.7689 0.6205 0.9126; neighbours 1 S at 1.47 Å, 2 Ba at 2.72–3.02 Å
O ×2 at 0.2704 0.8797 0.5872; neighbours 1 S at 1.47 Å, 2 Ba at 2.72–3.02 Å
O ×2 at 0.2282 0.1037 0.0867; neighbours 1 S at 1.47 Å, 2 Ba at 2.73–3.01 Å
O ×2 at 0.7997 0.9855 0.0954; neighbours 1 S at 1.45 Å, 1 Ba at 2.79 Å
O ×2 at 0.6986 0.9963 0.5961; neighbours 1 S at 1.45 Å, 1 Ba at 2.80 Å
O ×2 at 0.1969 0.5035 0.9041; neighbours 1 S at 1.45 Å, 1 Ba at 2.79 Å
O ×2 at 0.2980 0.5146 0.4044; neighbours 1 S at 1.45 Å, 1 Ba at 2.79 Å
Volume 265.3 Å³ per formula unit, formation energy −1.097 eV/atom